Crystal structures (calculated, machine-learned potential, ±0.03 eV/atom)

### Li2NiSi3O8
Space group P2_1 (No. 4), 28 atoms in the conventional cell
Cell: a = 4.846 Å, b = 9.778 Å, c = 6.786 Å, β = 90.18 °
Li ×2 at 0.5648 0.8699 0.7581; neighbours 4 O at 1.90–2.21 Å
Li ×2 at 0.0829 0.6538 0.2341; neighbours 4 O at 1.85–2.44 Å
Si ×2 at 0.0515 0.6696 0.7253; neighbours 4 O at 1.62–1.65 Å
Si ×2 at 0.4563 0.0836 0.0328; neighbours 4 O at 1.58–1.66 Å
Si ×2 at 0.9062 0.4097 0.5244; neighbours 4 O at 1.59–1.68 Å
Ni ×2 at 0.5748 0.8231 0.2638; neighbours 4 O at 1.92–1.96 Å
O ×2 at 0.5299 0.1431 0.8213; neighbours 1 Si at 1.59 Å, 1 Li at 1.92 Å, 1 Ni at 1.92 Å
O ×2 at 0.3727 0.6659 0.7906; neighbours 2 Si at 1.62–1.66 Å, 1 Li at 2.21 Å
O ×2 at 0.1321 0.1217 0.0882; neighbours 2 Si at 1.62–1.66 Å, 1 Li at 2.44 Å
O ×2 at 0.4849 0.4245 0.9740; neighbours 1 Si at 1.58 Å, 1 Li at 1.91 Å, 1 Ni at 1.92 Å
O ×2 at 0.0360 0.3280 0.3270; neighbours 2 Si at 1.64–1.68 Å, 1 Li at 2.06 Å
O ×2 at 0.9770 0.8314 0.2878; neighbours 1 Si at 1.59 Å, 1 Li at 1.85 Å, 1 Ni at 1.96 Å
O ×2 at 0.9914 0.0724 0.4708; neighbours 2 Si at 1.65–1.67 Å, 1 Li at 2.19 Å
O ×2 at 0.5800 0.4033 0.4976; neighbours 1 Si at 1.59 Å, 1 Li at 1.90 Å, 1 Ni at 1.95 Å
Volume 160.8 Å³ per formula unit, formation energy -2.671 eV/atom

---

### Hg2TaF6
Space group P-1 (No. 2), 18 atoms in the conventional cell
Cell: a = 7.216 Å, b = 7.499 Å, c = 8.066 Å, α = 62.64 °, β = 64.01 °, γ = 89.99 °
Ta ×2 at 0.8595 0.6278 0.7477; neighbours 6 F at 1.87–1.93 Å
Hg ×2 at 0.1774 0.0899 0.8230; neighbours 2 Hg at 2.57–2.62 Å
Hg ×2 at 0.4402 0.7360 0.5132; neighbours 2 F at 2.62–2.67 Å, 1 Hg at 2.62 Å
F ×2 at 0.6761 0.8039 0.7622; neighbours 1 Ta at 1.87 Å
F ×2 at 0.9913 0.7783 0.4442; neighbours 1 Ta at 1.90 Å
F ×2 at 0.0720 0.8106 0.7212; neighbours 1 Ta at 1.93 Å, 1 Hg at 2.67 Å
F ×2 at 0.3222 0.5632 0.2393; neighbours 1 Ta at 1.88 Å
F ×2 at 0.0725 0.4706 0.7198; neighbours 1 Ta at 1.93 Å, 1 Hg at 2.62 Å
F ×2 at 0.7408 0.4772 0.0503; neighbours 1 Ta at 1.90 Å
Volume 168.6 Å³ per formula unit, formation energy -2.522 eV/atom

---

### BaMg30SnO32
Space group P4/mmm (No. 123), 64 atoms in the conventional cell
Cell: a = 8.584 Å, c = 8.584 Å
Ba ×1 at 0.5000 0.5000 0.0000; neighbours 6 O at 2.37–2.39 Å
Mg ×2 at 0.5000 0.0000 0.0000; neighbours 6 O at 1.92–2.22 Å
Mg ×1 at 0.0000 0.0000 0.5000; neighbours 6 O at 1.97–2.16 Å
Mg ×2 at 0.5000 0.0000 0.5000; neighbours 6 O at 2.07–2.13 Å
Mg ×1 at 0.5000 0.5000 0.5000; neighbours 6 O at 1.90–2.19 Å
Mg ×4 at 0.2472 0.2472 0.0000; neighbours 6 O at 2.13–2.18 Å
Mg ×4 at 0.2498 0.2498 0.5000; neighbours 6 O at 2.14 Å
Mg ×8 at 0.2540 0.0000 0.2557; neighbours 6 O at 2.10–2.20 Å
Mg ×8 at 0.2429 0.5000 0.2580; neighbours 6 O at 2.08–2.22 Å
Sn ×1 at 0.0000 0.0000 0.0000; neighbours 6 O at 2.28–2.32 Å
O ×2 at 0.0000 0.0000 0.2705; neighbours 5 Mg at 1.97–2.18 Å, 1 Sn at 2.32 Å
O ×4 at 0.5000 0.0000 0.2590; neighbours 6 Mg at 2.07–2.22 Å
O ×2 at 0.5000 0.5000 0.2782; neighbours 5 Mg at 1.90–2.21 Å, 1 Ba at 2.39 Å
O ×8 at 0.2501 0.2501 0.2500; neighbours 6 Mg at 2.15 Å
O ×4 at 0.2660 0.0000 0.0000; neighbours 5 Mg at 2.01–2.20 Å, 1 Sn at 2.28 Å
O ×4 at 0.2237 0.5000 0.0000; neighbours 5 Mg at 1.92–2.22 Å, 1 Ba at 2.37 Å
O ×4 at 0.2519 0.0000 0.5000; neighbours 6 Mg at 2.10–2.16 Å
O ×4 at 0.2454 0.5000 0.5000; neighbours 6 Mg at 2.08–2.19 Å
Volume 632.5 Å³ per formula unit, formation energy -2.922 eV/atom

---

### LiCr2O4
Space group Cm (No. 8), 14 atoms in the conventional cell
Cell: a = 9.800 Å, b = 2.888 Å, c = 4.967 Å, β = 102.68 °
Li ×2 at 0.0023 0.5000 0.9998; neighbours 6 O at 2.03–2.17 Å
Cr ×2 at 0.2615 0.0000 0.2562; neighbours 6 O at 1.88–1.95 Å
Cr ×2 at 0.2398 0.5000 0.7448; neighbours 6 O at 1.94–1.99 Å
O ×2 at 0.1509 0.5000 0.3559; neighbours 3 Cr at 1.93 Å, 1 Li at 2.03 Å
O ×2 at 0.3617 0.5000 0.1212; neighbours 3 Cr at 1.95–1.99 Å, 2 Li at 2.17 Å
O ×2 at 0.3485 0.0000 0.6322; neighbours 3 Cr at 1.88–1.95 Å, 1 Li at 2.10 Å
O ×2 at 0.1398 0.0000 0.8898; neighbours 3 Cr at 1.94–1.97 Å, 2 Li at 2.13 Å
Volume 68.6 Å³ per formula unit, formation energy -2.179 eV/atom